Crystal structure (calculated, machine-learned potential, ±3 kJ/mol per atom)

### NbS2Br2
Space group P-1 (No. 2), 10 atoms in the conventional cell
Cell: a = 6.518 Å, b = 6.527 Å, c = 7.219 Å, α = 89.85 °, β = 67.22 °, γ = 60.34 °
Nb ×2; neighbours 4 S at 2.47 Å, 4 Br at 2.71–2.74 Å, 1 Nb at 2.85 Å
S ×2; neighbours 1 S at 2.01 Å, 2 Nb at 2.47 Å
S ×2; neighbours 1 S at 2.01 Å, 2 Nb at 2.48 Å
Br ×2; neighbours 2 Nb at 2.72–2.74 Å
Br ×2; neighbours 2 Nb at 2.71–2.73 Å
Volume 119.6 Å³ per formula unit, formation energy -476 kJ/mol